Relaxed crystal structures (calculated, ±0.05 eV/atom)

Li3Co2V3O12
Space group P2_1/c (No. 14), 80 atoms in the conventional cell
Cell: a = 8.722 Å, b = 8.958 Å, c = 14.870 Å, β = 124.49 °
Li ×4; neighbours 4 O at 1.90–2.09 Å
Li ×4; neighbours 4 O at 1.93–2.02 Å
Li ×4; neighbours 4 O at 1.97–2.11 Å
V ×4; neighbours 4 O at 1.68–1.74 Å
V ×4; neighbours 4 O at 1.66–1.77 Å
V ×4; neighbours 4 O at 1.67–1.76 Å
Co ×4; neighbours 6 O at 1.85–2.20 Å
Co ×4; neighbours 6 O at 1.90–2.09 Å
O ×4; neighbours 1 V at 1.68 Å, 1 Co at 2.05 Å, 1 Li at 2.09 Å
O ×4; neighbours 1 V at 1.67 Å, 1 Co at 2.03 Å
O ×4; neighbours 1 V at 1.69 Å, 1 Li at 1.95 Å, 1 Co at 2.11 Å
O ×4; neighbours 1 V at 1.75 Å, 2 Li at 1.93–2.02 Å, 1 Co at 2.09 Å
O ×4; neighbours 1 V at 1.74 Å, 1 Co at 1.91 Å, 1 Li at 1.97 Å
O ×4; neighbours 1 V at 1.77 Å, 1 Co at 1.85 Å, 1 Li at 2.02 Å
O ×4; neighbours 1 V at 1.66 Å, 1 Co at 1.95 Å
O ×4; neighbours 1 V at 1.71 Å, 2 Li at 1.94–2.11 Å, 1 Co at 2.07 Å
O ×4; neighbours 1 V at 1.76 Å, 1 Co at 1.90 Å, 1 Li at 1.97 Å
O ×4; neighbours 1 V at 1.73 Å, 1 Co at 1.92 Å, 1 Li at 1.99 Å
O ×4; neighbours 1 V at 1.69 Å, 1 Li at 1.90 Å, 1 Co at 2.20 Å
O ×4; neighbours 1 V at 1.73 Å, 1 Co at 1.98 Å, 1 Li at 2.02 Å
Volume 239.4 Å³ per formula unit, formation energy -2.052 eV/atom

MgCoO3
Space group Pnma (No. 62), 20 atoms in the conventional cell
Cell: a = 5.080 Å, b = 7.104 Å, c = 4.845 Å
Mg ×4; neighbours 8 O at 2.00–2.53 Å
Co ×4; neighbours 6 O at 1.86–1.90 Å
O ×4; neighbours 2 Co at 1.90 Å, 2 Mg at 2.00–2.03 Å
O ×8; neighbours 2 Co at 1.86 Å, 3 Mg at 2.03–2.53 Å
Volume 43.7 Å³ per formula unit, formation energy -1.746 eV/atom

SrCl2O6
Space group Fdd2 (No. 43), 72 atoms in the conventional cell
Cell: a = 11.421 Å, b = 12.511 Å, c = 7.415 Å
Sr ×8; neighbours 10 O at 2.56–3.10 Å, 6 Cl at 3.51–3.75 Å
Cl ×16; neighbours 3 O at 1.47–1.50 Å, 3 Sr at 3.51–3.75 Å
O ×16; neighbours 1 Cl at 1.50 Å, 2 Sr at 2.64–2.65 Å
O ×16; neighbours 1 Cl at 1.48 Å, 2 Sr at 2.59–3.10 Å
O ×16; neighbours 1 Cl at 1.47 Å, 1 Sr at 2.56 Å
Volume 132.4 Å³ per formula unit, formation energy -0.899 eV/atom

Li2Y14Ti14S14O35
Space group P-1 (No. 2), 79 atoms in the conventional cell
Cell: a = 8.486 Å, b = 11.560 Å, c = 12.000 Å, α = 84.04 °, β = 81.87 °, γ = 77.28 °
Li ×1; neighbours 4 O at 1.87–2.10 Å
Li ×1; neighbours 4 O at 1.87–2.09 Å
Y ×2; neighbours 4 O at 2.40–2.42 Å, 5 S at 2.82–2.90 Å
Y ×2; neighbours 4 O at 2.40–2.43 Å, 5 S at 2.81–2.87 Å
Y ×2; neighbours 4 O at 2.38–2.50 Å, 5 S at 2.81–2.90 Å
Y ×2; neighbours 4 O at 2.38–2.50 Å, 5 S at 2.81–2.89 Å
Y ×2; neighbours 4 O at 2.38–2.49 Å, 5 S at 2.81–2.95 Å
Y ×2; neighbours 4 O at 2.37–2.50 Å, 5 S at 2.80–2.97 Å
Y ×2; neighbours 4 O at 2.40–2.43 Å, 5 S at 2.80–2.92 Å
Ti ×2; neighbours 5 O at 1.84–1.98 Å, 1 S at 2.75 Å
Ti ×2; neighbours 5 O at 1.79–1.96 Å, 1 S at 2.84 Å
Ti ×2; neighbours 5 O at 1.80–1.96 Å, 1 S at 2.83 Å
Ti ×2; neighbours 5 O at 1.79–1.96 Å, 1 S at 2.84 Å
Ti ×2; neighbours 5 O at 1.84–1.99 Å, 1 S at 2.75 Å
Ti ×2; neighbours 5 O at 1.85–1.98 Å, 1 S at 2.73 Å
Ti ×2; neighbours 5 O at 1.84–1.98 Å, 1 S at 2.74 Å
S ×2; neighbours 1 Ti at 2.75 Å, 5 Y at 2.81–2.90 Å
S ×2; neighbours 5 Y at 2.80–2.90 Å, 1 Ti at 2.84 Å
S ×2; neighbours 5 Y at 2.81–2.87 Å, 1 Ti at 2.83 Å
S ×2; neighbours 5 Y at 2.82–2.89 Å, 1 Ti at 2.84 Å
S ×2; neighbours 1 Ti at 2.75 Å, 5 Y at 2.81–2.95 Å
S ×2; neighbours 1 Ti at 2.73 Å, 5 Y at 2.80–2.97 Å
S ×2; neighbours 1 Ti at 2.74 Å, 5 Y at 2.81–2.92 Å
O ×2; neighbours 2 Ti at 1.90–1.95 Å, 2 Y at 2.41 Å
O ×2; neighbours 2 Ti at 1.90–1.95 Å, 2 Y at 2.42 Å
O ×2; neighbours 2 Ti at 1.90–1.95 Å, 2 Y at 2.42 Å
O ×2; neighbours 2 Ti at 1.95 Å, 2 Y at 2.38–2.41 Å
O ×2; neighbours 2 Ti at 1.94 Å, 2 Y at 2.37–2.41 Å
O ×2; neighbours 2 Ti at 1.92–1.96 Å, 2 Y at 2.40 Å
O ×2; neighbours 2 Ti at 1.93–1.96 Å, 2 Y at 2.39 Å
O ×2; neighbours 2 Ti at 1.84 Å, 1 Li at 1.87 Å
O ×2; neighbours 2 Ti at 1.98 Å, 1 Li at 2.10 Å, 2 Y at 2.49 Å
O ×1; neighbours 2 Ti at 1.79 Å
O ×2; neighbours 2 Ti at 1.94 Å, 2 Y at 2.40 Å
O ×2; neighbours 2 Ti at 1.94 Å, 2 Y at 2.38–2.42 Å
O ×2; neighbours 2 Ti at 1.79 Å
O ×2; neighbours 2 Ti at 1.94 Å, 2 Y at 2.38–2.42 Å
O ×2; neighbours 2 Ti at 1.98 Å, 1 Li at 2.09 Å, 2 Y at 2.50 Å
O ×2; neighbours 2 Ti at 1.90–1.94 Å, 2 Y at 2.42 Å
O ×2; neighbours 2 Ti at 1.94 Å, 2 Y at 2.40 Å
O ×2; neighbours 2 Ti at 1.84 Å, 1 Li at 1.87 Å
Volume 1133.6 Å³ per formula unit, formation energy -3.150 eV/atom

As2O3
Space group Pccn (No. 56), 20 atoms in the conventional cell
Cell: a = 4.700 Å, b = 12.580 Å, c = 5.136 Å
As ×8; neighbours 3 O at 1.80 Å
O ×4; neighbours 2 As at 1.80 Å
O ×8; neighbours 2 As at 1.80 Å
Volume 75.9 Å³ per formula unit, formation energy -1.319 eV/atom

H5IO6
Space group P1 (No. 1), 48 atoms in the conventional cell
Cell: a = 4.763 Å, b = 5.388 Å, c = 18.153 Å, α = 89.35 °, β = 88.74 °, γ = 71.91 °
H ×1; neighbours 1 O at 1.02 Å
H ×1; neighbours 1 O at 1.00 Å
H ×1; neighbours 1 O at 1.03 Å
H ×1; neighbours 1 O at 1.02 Å
H ×1; neighbours 1 O at 1.04 Å
H ×1; neighbours 1 O at 1.01 Å
H ×1; neighbours 1 O at 1.00 Å
H ×1; neighbours 1 O at 1.04 Å
H ×1; neighbours 1 O at 0.98 Å
H ×1; neighbours 1 O at 0.99 Å
H ×1; neighbours 1 O at 0.98 Å
H ×1; neighbours 1 O at 0.99 Å
H ×1; neighbours 1 O at 0.99 Å
H ×1; neighbours 1 O at 0.98 Å
H ×1; neighbours 1 O at 0.98 Å
H ×1; neighbours 1 O at 0.99 Å
H ×1; neighbours 1 O at 1.00 Å
H ×1; neighbours 1 O at 0.97 Å
H ×1; neighbours 1 O at 0.97 Å
H ×1; neighbours 1 O at 1.02 Å
I ×1; neighbours 6 O at 1.83–1.89 Å
I ×1; neighbours 6 O at 1.79–1.95 Å
I ×1; neighbours 6 O at 1.79–1.94 Å
I ×1; neighbours 6 O at 1.85–1.88 Å
O ×1; neighbours 1 H at 1.02 Å, 1 I at 1.87 Å
O ×1; neighbours 1 H at 1.00 Å, 1 I at 1.94 Å
O ×1; neighbours 1 H at 1.03 Å, 1 I at 1.91 Å
O ×1; neighbours 1 H at 1.02 Å, 1 I at 1.87 Å
O ×1; neighbours 1 H at 1.04 Å, 1 I at 1.83 Å
O ×1; neighbours 1 H at 1.01 Å, 1 I at 1.91 Å
O ×1; neighbours 1 H at 1.00 Å, 1 I at 1.93 Å
O ×1; neighbours 1 H at 1.04 Å, 1 I at 1.87 Å
O ×1; neighbours 1 H at 0.98 Å, 1 I at 1.87 Å
O ×1; neighbours 1 I at 1.79 Å
O ×1; neighbours 1 I at 1.79 Å
O ×1; neighbours 1 H at 0.99 Å, 1 I at 1.88 Å
O ×1; neighbours 1 H at 0.98 Å, 1 I at 1.89 Å
O ×1; neighbours 1 H at 0.99 Å, 1 I at 1.95 Å
O ×1; neighbours 1 H at 0.99 Å, 1 I at 1.93 Å
O ×1; neighbours 1 H at 0.98 Å, 1 I at 1.87 Å
O ×1; neighbours 1 H at 0.98 Å, 1 I at 1.88 Å
O ×1; neighbours 1 I at 1.80 Å
O ×1; neighbours 1 I at 1.79 Å
O ×1; neighbours 1 H at 0.99 Å, 1 I at 1.85 Å
O ×1; neighbours 1 H at 1.00 Å, 1 I at 1.89 Å
O ×1; neighbours 1 H at 0.97 Å, 1 I at 1.91 Å
O ×1; neighbours 1 H at 0.97 Å, 1 I at 1.94 Å
O ×1; neighbours 1 H at 1.02 Å, 1 I at 1.86 Å
Volume 110.7 Å³ per formula unit, formation energy -0.689 eV/atom

Cr2S3
Space group R-3 (No. 148), 30 atoms in the conventional cell
Cell: a = 5.948 Å, c = 16.593 Å
Cr ×6; neighbours 6 S at 2.38–2.42 Å
Cr ×3; neighbours 6 S at 2.39 Å
Cr ×3; neighbours 6 S at 2.39 Å
S ×18; neighbours 4 Cr at 2.38–2.42 Å
Volume 84.7 Å³ per formula unit, formation energy -0.918 eV/atom
Same arrangement of atoms: Cr2Se3, Sc2O3, Al2O3

YAlN2
Space group Pbca (No. 61), 64 atoms in the conventional cell
Cell: a = 4.953 Å, b = 9.899 Å, c = 16.302 Å
Y ×8; neighbours 6 N at 2.30–2.64 Å
Y ×8; neighbours 6 N at 2.30–2.67 Å
Al ×8; neighbours 4 N at 1.92 Å
Al ×8; neighbours 4 N at 1.93 Å
N ×8; neighbours 2 Al at 1.92 Å, 3 Y at 2.30–2.62 Å
N ×8; neighbours 2 Al at 1.93 Å, 3 Y at 2.30–2.58 Å
N ×8; neighbours 2 Al at 1.93 Å, 3 Y at 2.30–2.64 Å
N ×8; neighbours 2 Al at 1.92 Å, 3 Y at 2.30–2.67 Å
Volume 50.0 Å³ per formula unit, formation energy -1.493 eV/atom